# Relaxed crystal structures (computed, ±1.2 kcal/mol per atom)

BaH16O10
Space group Cc (No. 9), 108 atoms in the conventional cell
Cell: a = 8.915 Å, b = 8.914 Å, c = 11.392 Å, β = 90.52 °
Ba ×4 at 0.0065 0.9989 0.5024; neighbours 8 O at 2.77–2.79 Å
H ×4 at 0.4502 0.8375 0.3920; neighbours 1 O at 1.00 Å
H ×4 at 0.3123 0.7434 0.3484; neighbours 1 O at 0.97 Å
H ×4 at 0.5375 0.2679 0.2844; neighbours 1 O at 0.97 Å
H ×4 at 0.5620 0.1642 0.3924; neighbours 1 O at 1.00 Å
H ×4 at 0.6688 0.9487 0.3902; neighbours 1 O at 1.00 Å
H ×4 at 0.7710 0.9726 0.2816; neighbours 1 O at 0.97 Å
H ×4 at 0.3429 0.0617 0.3957; neighbours 1 O at 1.00 Å
H ×4 at 0.2519 0.2025 0.3525; neighbours 1 O at 0.97 Å
H ×4 at 0.5584 0.1586 0.6121; neighbours 1 O at 1.00 Å
H ×4 at 0.5377 0.2647 0.7191; neighbours 1 O at 0.97 Å
H ×4 at 0.4448 0.8324 0.6109; neighbours 1 O at 1.00 Å
H ×4 at 0.3058 0.7420 0.6550; neighbours 1 O at 0.97 Å
H ×4 at 0.2393 0.0277 0.7239; neighbours 1 O at 0.97 Å
H ×4 at 0.3406 0.0513 0.6149; neighbours 1 O at 1.00 Å
H ×4 at 0.7614 0.8002 0.6526; neighbours 1 O at 0.97 Å
H ×4 at 0.6667 0.9383 0.6087; neighbours 1 O at 1.00 Å
O ×4 at 0.5042 0.9996 0.4369; neighbours 1 O at 1.48 Å
O ×4 at 0.5044 0.9952 0.5672; neighbours 1 O at 1.48 Å
O ×4 at 0.4205 0.7373 0.3594; neighbours 2 H at 0.97–1.00 Å, 1 Ba at 2.78 Å
O ×4 at 0.5936 0.2622 0.3581; neighbours 2 H at 0.97–1.00 Å, 1 Ba at 2.79 Å
O ×4 at 0.7671 0.9189 0.3560; neighbours 2 H at 0.97–1.00 Å, 1 Ba at 2.79 Å
O ×4 at 0.2426 0.0948 0.3651; neighbours 2 H at 0.97–1.00 Å, 1 Ba at 2.77 Å
O ×4 at 0.5903 0.2580 0.6446; neighbours 2 H at 0.97–1.00 Å, 1 Ba at 2.79 Å
O ×4 at 0.4139 0.7340 0.6449; neighbours 2 H at 0.97–1.00 Å, 1 Ba at 2.78 Å
O ×4 at 0.2433 0.0825 0.6500; neighbours 2 H at 0.97–1.00 Å, 1 Ba at 2.79 Å
O ×4 at 0.7678 0.9079 0.6397; neighbours 2 H at 0.97–1.00 Å, 1 Ba at 2.77 Å
Volume 226.3 Å³ per formula unit, formation energy -768 kcal/mol

---

BaH4P2O4
Space group Ccce (No. 68), 44 atoms in the conventional cell, origin choice 2
Cell: a = 6.219 Å, b = 15.465 Å, c = 6.129 Å
Ba ×4 at 0.5000 0.7500 0.7500; neighbours 8 O at 2.77 Å
P ×8 at 0.0000 0.6055 0.7500; neighbours 2 H at 1.40 Å, 2 O at 1.51 Å
H ×16 at 0.1217 0.5488 0.6213; neighbours 1 P at 1.40 Å
O ×16 at 0.1491 0.6561 0.8964; neighbours 1 P at 1.51 Å, 2 Ba at 2.77 Å
Volume 147.4 Å³ per formula unit, formation energy -429 kcal/mol

---

BaH2P2O6
Space group P1 (No. 1), 66 atoms in the conventional cell
Cell: a = 7.561 Å, b = 11.565 Å, c = 12.827 Å, α = 105.93 °, β = 98.79 °, γ = 99.12 °
Ba: neighbours 6 to 9 O at 2.55–3.48 Å
P: neighbours 4 O at 1.47–1.63 Å
O: neighbours 1 to 2 P at 1.47–1.63 Å, 0 to 2 Ba at 2.55–3.48 Å
Volume 173.6 Å³ per formula unit, formation energy -549 kcal/mol

---

BaH4P2O8
Space group Pccn (No. 56), 60 atoms in the conventional cell
Cell: a = 7.816 Å, b = 10.174 Å, c = 8.512 Å
Ba ×4 at 0.7500 0.7500 0.0971; neighbours 10 O at 2.65–3.26 Å
P ×8 at 0.0715 0.9247 0.2901; neighbours 4 O at 1.49–1.58 Å
H ×8 at 0.9166 0.0842 0.2018; neighbours 1 O at 1.00 Å
H ×8 at 0.1785 0.8827 0.0502; neighbours 1 O at 0.99 Å
O ×8 at 0.2351 0.9301 0.3822; neighbours 1 P at 1.50 Å, 1 Ba at 3.26 Å
O ×8 at 0.0331 0.0735 0.2480; neighbours 1 H at 1.00 Å, 1 P at 1.58 Å, 1 Ba at 2.80 Å
O ×8 at 0.9178 0.8601 0.3602; neighbours 1 P at 1.49 Å, 2 Ba at 2.65–2.83 Å
O ×8 at 0.0936 0.8510 0.1277; neighbours 1 H at 0.99 Å, 1 P at 1.58 Å, 1 Ba at 2.89 Å
Volume 169.2 Å³ per formula unit, formation energy -760 kcal/mol